## Crystal structures (computed, machine-learned potential, ±5 kJ/mol per atom)

### PbBiBrO2
Space group I4mm (No. 107), 10 atoms in the conventional cell
Cell: a = 3.933 Å, c = 12.806 Å
Bi ×2 at 0.0000 0.0000 0.6577; neighbours 4 O at 2.25 Å, 4 Br at 3.38 Å
Pb ×2 at 0.5000 0.5000 0.8479; neighbours 4 O at 2.38 Å, 4 Br at 3.45 Å
Br ×2 at 0.5000 0.5000 0.5078; neighbours 4 Bi at 3.38 Å, 4 Pb at 3.45 Å
O ×4 at 0.0000 0.5000 0.7432; neighbours 2 Bi at 2.25 Å, 2 Pb at 2.38 Å
Volume 99.0 Å³ per formula unit, formation energy -586 kJ/mol
Same arrangement of atoms: PbBiIO2

### Be3Fe4Si3SeO12
Space group P-43n (No. 218), 46 atoms in the conventional cell
Cell: a = 8.230 Å
Be ×6 at 0.0000 0.7500 0.5000; neighbours 4 O at 1.63 Å
Fe ×8 at 0.6747 0.6747 0.6747; neighbours 3 O at 2.01 Å, 1 Se at 2.49 Å
Si ×6 at 0.0000 0.5000 0.2500; neighbours 4 O at 1.62 Å
Se ×2 at 0.5000 0.5000 0.5000; neighbours 4 Fe at 2.49 Å
O ×24 at 0.8588 0.8590 0.4148; neighbours 1 Si at 1.62 Å, 1 Be at 1.63 Å, 1 Fe at 2.01 Å
Volume 278.7 Å³ per formula unit, formation energy -5529 kJ/mol
Same arrangement of atoms: Li4Al3Si3ClO12, Li4Be3As3ClO12, Li4Be3P3BrO12, Li4Al3Ge3ClO12

### Ta3Si6N11
Space group P4bm (No. 100), 40 atoms in the conventional cell
Cell: a = 9.668 Å, c = 4.779 Å
Ta ×4 at 0.3151 0.8151 0.9442; neighbours 6 N at 2.11–2.59 Å, 1 Si at 2.66 Å
Ta ×2 at 0.5000 0.5000 0.9949; neighbours 8 N at 2.37 Å
Si ×8 at 0.4089 0.3077 0.5275; neighbours 4 N at 1.69–1.74 Å
Si ×4 at 0.8769 0.3769 0.0358; neighbours 4 N at 1.69–1.79 Å, 1 Ta at 2.66 Å
N ×8 at 0.3157 0.4358 0.6900; neighbours 2 Si at 1.69–1.72 Å, 2 Ta at 2.11–2.38 Å
N ×8 at 0.4004 0.2937 0.1730; neighbours 2 Si at 1.70–1.79 Å, 2 Ta at 2.36 Å
N ×4 at 0.8306 0.3306 0.6964; neighbours 3 Si at 1.74 Å, 1 Ta at 2.32 Å
N ×2 at 0.5000 0.0000 0.0591; neighbours 2 Si at 1.69 Å, 2 Ta at 2.59 Å
Volume 223.3 Å³ per formula unit, formation energy -1261 kJ/mol
Same arrangement of atoms: Ti3Si6N11